Median bond lengths in relaxed crystals (calculated)

bond      neighbours  average length, median (Å)  average length, middle 80% (Å)  crystals  example
Be(II)–F  4           1.54                        1.54–1.55                       41        BeF2